Crystal structure (calculated, ±3 kJ/mol per atom)

### CeO3
Space group P-1 (No. 2), 8 atoms in the conventional cell
Cell: a = 3.519 Å, b = 5.692 Å, c = 6.299 Å, α = 112.07 °, β = 90.51 °, γ = 96.58 °
Ce ×2 at 0.2020 0.7180 0.3241; neighbours 9 O at 2.20–2.59 Å
O ×2 at 0.3416 0.3941 0.4573; neighbours 1 O at 1.48 Å, 3 Ce at 2.39–2.53 Å
O ×2 at 0.3868 0.5565 0.9355; neighbours 1 O at 1.49 Å, 3 Ce at 2.39–2.59 Å
O ×2 at 0.2508 0.0430 0.6677; neighbours 3 Ce at 2.20–2.25 Å
Volume 58.0 Å³ per formula unit, formation energy -973 kJ/mol